Crystal structures (calculated, from a machine-learned potential, ±5 kJ/mol per atom)

### NiPt3
Space group Pm-3m (No. 221), 4 atoms in the conventional cell
Cell: a = 3.826 Å
Ni ×1 at 0.5000 0.5000 0.5000; neighbours 12 Pt at 2.71 Å
Pt ×3 at 0.5000 0.0000 0.0000; neighbours 4 Ni at 2.71 Å, 8 Pt at 2.71 Å
Volume 56.0 Å³ per formula unit, formation energy −40 kJ/mol
Same arrangement of atoms: Ac3Ce, SmY3, MgPd3, Eu3Zr

### Li2Cr2FeSbO8
Space group P1 (No. 1), 56 atoms in the conventional cell
Cell: a = 5.845 Å, b = 9.505 Å, c = 10.126 Å, α = 89.94 °, β = 89.92 °, γ = 89.88 °
Li ×1 at 0.9995 0.9098 0.3340; neighbours 4 O at 1.94–1.96 Å
Li ×1 at 0.9982 0.9968 0.0005; neighbours 4 O at 1.76–1.97 Å
Li ×1 at 0.0016 0.4968 0.0000; neighbours 4 O at 1.77–1.97 Å
Li ×1 at 0.0013 0.4113 0.6666; neighbours 4 O at 1.93–1.97 Å
Li ×1 at 0.4995 0.9090 0.8332; neighbours 4 O at 1.93–1.96 Å
Li ×1 at 0.5017 0.4118 0.1670; neighbours 4 O at 1.92–1.96 Å
Li ×1 at 0.4978 0.9982 0.4995; neighbours 4 O at 1.75–1.96 Å
Li ×1 at 0.5011 0.4974 0.4991; neighbours 4 O at 1.76–1.97 Å
Cr ×1 at 0.0021 0.7199 0.8283; neighbours 6 O at 1.93–2.04 Å
Cr ×1 at 0.7568 0.7211 0.5850; neighbours 6 O at 1.94–2.03 Å
Cr ×1 at 0.7406 0.2199 0.9139; neighbours 6 O at 1.93–2.04 Å
Cr ×1 at 0.5014 0.7219 0.3299; neighbours 6 O at 1.93–2.04 Å
Cr ×1 at 0.4979 0.2203 0.6710; neighbours 6 O at 1.93–2.04 Å
Cr ×1 at 0.2587 0.7206 0.0851; neighbours 6 O at 1.93–2.04 Å
Cr ×1 at 0.2415 0.2217 0.4152; neighbours 6 O at 1.93–2.04 Å
Cr ×1 at 0.2457 0.7213 0.5850; neighbours 6 O at 1.93–2.04 Å
Fe ×1 at 0.9978 0.2218 0.1707; neighbours 6 O at 1.94–2.07 Å
Fe ×1 at 0.7531 0.2221 0.4156; neighbours 6 O at 1.93–2.07 Å
Fe ×1 at 0.7469 0.7206 0.0848; neighbours 6 O at 1.93–2.07 Å
Fe ×1 at 0.2538 0.2203 0.9144; neighbours 6 O at 1.93–2.07 Å
Sb ×1 at 0.0034 0.4968 0.3346; neighbours 6 O at 1.97–2.02 Å
Sb ×1 at 0.9983 0.9941 0.6669; neighbours 6 O at 1.97–2.03 Å
Sb ×1 at 0.5019 0.4951 0.8317; neighbours 6 O at 1.97–2.04 Å
Sb ×1 at 0.4973 0.9945 0.1671; neighbours 6 O at 1.96–2.03 Å
O ×1 at 0.9969 0.1134 0.3339; neighbours 1 Li at 1.94 Å, 2 Fe at 1.94 Å, 1 Cr at 1.95 Å
O ×1 at 0.0008 0.8505 0.5187; neighbours 1 Li at 1.95 Å, 2 Cr at 2.00 Å, 1 Sb at 2.03 Å
O ×1 at 0.9966 0.3110 0.9988; neighbours 1 Li at 1.77 Å, 2 Fe at 1.93 Å, 1 Cr at 1.93 Å
O ×1 at 0.0026 0.8115 0.9991; neighbours 1 Li at 1.76 Å, 1 Fe at 1.93 Å, 2 Cr at 1.93 Å
O ×1 at 0.0069 0.6028 0.1671; neighbours 1 Li at 1.97 Å, 1 Sb at 1.97 Å, 1 Cr at 2.03 Å, 1 Fe at 2.06 Å
O ×1 at 0.9949 0.1008 0.8334; neighbours 1 Li at 1.96 Å, 1 Sb at 1.97 Å, 1 Cr at 2.04 Å, 1 Fe at 2.07 Å
O ×1 at 0.0017 0.6141 0.6658; neighbours 1 Li at 1.93 Å, 3 Cr at 1.93 Å
O ×1 at 0.0043 0.3542 0.4829; neighbours 1 Li at 1.94 Å, 1 Cr at 1.99 Å, 1 Sb at 2.02 Å, 1 Fe at 2.05 Å
O ×1 at 0.7783 0.8486 0.7410; neighbours 1 Li at 1.96 Å, 2 Cr at 2.00 Å, 1 Sb at 2.03 Å
O ×1 at 0.7781 0.3583 0.2601; neighbours 1 Li at 1.94 Å, 1 Sb at 2.01 Å, 2 Fe at 2.04 Å
O ×1 at 0.7467 0.1012 0.5850; neighbours 1 Li at 1.96 Å, 1 Sb at 1.97 Å, 1 Cr at 2.04 Å, 1 Fe at 2.06 Å
O ×1 at 0.7512 0.6049 0.4175; neighbours 1 Li at 1.97 Å, 1 Sb at 1.98 Å, 2 Cr at 2.03 Å
O ×1 at 0.7454 0.1026 0.0823; neighbours 1 Li at 1.97 Å, 1 Sb at 1.97 Å, 1 Cr at 2.04 Å, 1 Fe at 2.07 Å
O ×1 at 0.7536 0.6017 0.9136; neighbours 1 Li at 1.96 Å, 1 Sb at 1.97 Å, 1 Cr at 2.03 Å, 1 Fe at 2.07 Å
O ×1 at 0.7203 0.8542 0.2434; neighbours 1 Li at 1.95 Å, 1 Cr at 2.00 Å, 1 Sb at 2.02 Å, 1 Fe at 2.05 Å
O ×1 at 0.7219 0.3484 0.7580; neighbours 1 Li at 1.97 Å, 2 Cr at 2.00 Å, 1 Sb at 2.04 Å
O ×1 at 0.4970 0.1122 0.8333; neighbours 1 Li at 1.93 Å, 1 Fe at 1.93 Å, 2 Cr at 1.94 Å
O ×1 at 0.4959 0.8527 0.0182; neighbours 1 Li at 1.95 Å, 1 Cr at 1.99 Å, 1 Sb at 2.02 Å, 1 Fe at 2.04 Å
O ×1 at 0.4967 0.3119 0.5011; neighbours 1 Li at 1.76 Å, 2 Cr at 1.93 Å, 1 Fe at 1.93 Å
O ×1 at 0.4939 0.1033 0.3332; neighbours 1 Li at 1.96 Å, 1 Sb at 1.97 Å, 1 Cr at 2.03 Å, 1 Fe at 2.07 Å
O ×1 at 0.5034 0.6139 0.1669; neighbours 1 Li at 1.92 Å, 1 Fe at 1.94 Å, 2 Cr at 1.94 Å
O ×1 at 0.5009 0.8136 0.5000; neighbours 1 Li at 1.75 Å, 3 Cr at 1.93 Å
O ×1 at 0.5041 0.3535 0.9809; neighbours 1 Li at 1.96 Å, 1 Cr at 1.99 Å, 1 Sb at 2.02 Å, 1 Fe at 2.05 Å
O ×1 at 0.5020 0.6033 0.6646; neighbours 1 Li at 1.95 Å, 1 Sb at 1.98 Å, 2 Cr at 2.03 Å
O ×1 at 0.2769 0.8487 0.2409; neighbours 1 Li at 1.96 Å, 2 Cr at 2.00 Å, 1 Sb at 2.03 Å
O ×1 at 0.2798 0.3537 0.7564; neighbours 1 Li at 1.94 Å, 1 Cr at 1.99 Å, 1 Sb at 2.02 Å, 1 Fe at 2.05 Å
O ×1 at 0.2487 0.1019 0.0847; neighbours 1 Sb at 1.96 Å, 1 Li at 1.97 Å, 2 Fe at 2.05 Å
O ×1 at 0.2511 0.6025 0.9166; neighbours 1 Li at 1.96 Å, 1 Sb at 1.98 Å, 2 Cr at 2.04 Å
O ×1 at 0.2485 0.1029 0.5834; neighbours 1 Li at 1.96 Å, 1 Sb at 1.98 Å, 2 Cr at 2.04 Å
O ×1 at 0.2542 0.6047 0.4178; neighbours 1 Li at 1.95 Å, 1 Sb at 1.98 Å, 2 Cr at 2.03 Å
O ×1 at 0.2226 0.8502 0.7403; neighbours 1 Li at 1.96 Å, 2 Cr at 2.00 Å, 1 Sb at 2.03 Å
O ×1 at 0.2264 0.3531 0.2623; neighbours 1 Li at 1.96 Å, 1 Cr at 1.99 Å, 1 Sb at 2.02 Å, 1 Fe at 2.05 Å
Volume 140.6 Å³ per formula unit, formation energy −2875 kJ/mol

### CsCr5Te8
Space group C2/m (No. 12), 28 atoms in the conventional cell
Cell: a = 20.305 Å, b = 3.945 Å, c = 9.662 Å, β = 104.36 °
Cs ×2 at 0.0000 0.5000 0.0000; neighbours 10 Te at 3.81–4.00 Å, 2 Cs at 3.95 Å
Cr ×4 at 0.8398 0.5000 0.5115; neighbours 6 Te at 2.68–2.82 Å, 1 Cr at 3.20 Å
Cr ×4 at 0.7958 0.5000 0.1694; neighbours 6 Te at 2.69–2.79 Å, 1 Cr at 3.20 Å
Cr ×2 at 0.5000 0.5000 0.5000; neighbours 6 Te at 2.71 Å
Te ×4 at 0.7408 0.5000 0.6595; neighbours 5 Cr at 2.74–2.82 Å
Te ×4 at 0.5731 0.0000 0.6609; neighbours 4 Cr at 2.71–2.76 Å, 1 Cs at 3.92 Å
Te ×4 at 0.5889 0.5000 0.3312; neighbours 3 Cr at 2.68–2.72 Å, 2 Cs at 3.81 Å
Te ×4 at 0.6704 0.5000 0.9922; neighbours 3 Cr at 2.69–2.71 Å, 2 Cs at 4.00 Å
Volume 374.9 Å³ per formula unit, formation energy −677 kJ/mol